Crystal structures (computed, from a machine-learned potential, ±5 kJ/mol per atom)

MgCe2Si4
Space group Fddd (No. 70), 112 atoms in the conventional cell, origin choice 2
Cell: a = 7.643 Å, b = 9.071 Å, c = 34.903 Å
Ce ×32 at 0.4543 0.7121 0.9248; neighbours 8 Si at 2.95–3.39 Å, 4 Ce at 3.05–4.56 Å, 2 Mg at 3.27–3.48 Å
Mg ×16 at 0.5000 0.2500 0.7500; neighbours 4 Si at 2.75–2.88 Å, 2 Mg at 2.97 Å, 4 Ce at 3.27–3.48 Å
Si ×32 at 0.5736 0.2519 0.9577; neighbours 2 Si at 2.37–2.43 Å, 2 Mg at 2.75–2.88 Å, 3 Ce at 3.10–3.31 Å
Si ×32 at 0.5525 0.2554 0.8901; neighbours 3 Si at 2.37–2.61 Å, 5 Ce at 2.95–3.39 Å
Volume 151.2 Å³ per formula unit, formation energy -128 kJ/mol

Mg6CeSi
Space group Pm (No. 6), 8 atoms in the conventional cell
Cell: a = 6.246 Å, b = 4.631 Å, c = 7.140 Å, β = 115.65 °
Ce ×1 at 0.7964 0.5000 0.5894; neighbours 2 Si at 3.15 Å, 14 Mg at 3.22–4.09 Å, 2 Ce at 4.63 Å
Mg ×1 at 0.3157 0.5000 0.1457; neighbours 7 Mg at 2.89–3.23 Å, 2 Si at 2.91 Å, 2 Ce at 3.29–3.89 Å
Mg ×1 at 0.8305 0.5000 0.1427; neighbours 7 Mg at 2.89–3.23 Å, 2 Si at 2.92 Å, 2 Ce at 3.29–3.86 Å
Mg ×1 at 0.3559 0.5000 0.7107; neighbours 8 Mg at 3.00–3.22 Å, 2 Ce at 3.22 Å
Mg ×1 at 0.1820 0.0000 0.8762; neighbours 7 Mg at 2.89–3.43 Å, 1 Si at 2.93 Å, 2 Ce at 3.33 Å
Mg ×1 at 0.6909 0.0000 0.8739; neighbours 7 Mg at 2.89–3.43 Å, 1 Si at 2.93 Å, 2 Ce at 3.33 Å
Mg ×1 at 0.2005 0.0000 0.4037; neighbours 8 Mg at 3.04–3.43 Å, 4 Ce at 4.05–4.09 Å
Si ×1 at 0.6280 0.0000 0.2577; neighbours 6 Mg at 2.91–2.93 Å, 2 Ce at 3.15 Å
Volume 186.1 Å³ per formula unit, formation energy -27 kJ/mol

Mg2CeSm
Space group Fm-3m (No. 225), 16 atoms in the conventional cell
Cell: a = 7.718 Å
Ce ×4 at 0.0000 0.0000 0.0000; neighbours 8 Mg at 3.34 Å, 6 Sm at 3.86 Å
Sm ×4 at 0.5000 0.0000 0.0000; neighbours 8 Mg at 3.34 Å, 6 Ce at 3.86 Å
Mg ×8 at 0.2500 0.2500 0.7500; neighbours 4 Sm at 3.34 Å, 4 Ce at 3.34 Å
Volume 114.9 Å³ per formula unit, formation energy -38 kJ/mol
Same arrangement of atoms: Be2PdCu, ScRuGa2, PmLuTl2, TcAuAl2

MgCeSn
Space group Pnma (No. 62), 12 atoms in the conventional cell
Cell: a = 7.681 Å, b = 4.652 Å, c = 8.982 Å
Ce ×4 at 0.0163 0.7500 0.6870; neighbours 6 Sn at 3.29–4.22 Å, 6 Mg at 3.47–3.61 Å, 6 Ce at 4.00–4.65 Å
Mg ×4 at 0.1595 0.7500 0.0697; neighbours 4 Sn at 2.87–3.02 Å, 6 Ce at 3.47–3.61 Å
Sn ×4 at 0.2726 0.7500 0.3921; neighbours 4 Mg at 2.87–3.02 Å, 6 Ce at 3.29–4.22 Å
Volume 80.2 Å³ per formula unit, formation energy -198 kJ/mol

Mg23Ce6Sn
Space group Fm-3m (No. 225), 120 atoms in the conventional cell
Cell: a = 14.534 Å
Ce ×24 at 0.0000 0.5000 0.7840; neighbours 1 Sn at 3.14 Å, 13 Mg at 3.45–4.13 Å, 4 Ce at 4.44 Å
Mg ×32 at 0.1679 0.6679 0.8321; neighbours 9 Mg at 2.97–3.37 Å, 3 Ce at 3.52 Å
Mg ×32 at 0.8770 0.3770 0.6230; neighbours 7 Mg at 3.10–3.18 Å, 3 Ce at 3.45 Å
Mg ×24 at 0.2500 0.2500 0.5000; neighbours 8 Mg at 2.97–3.16 Å, 4 Ce at 3.67 Å
Mg ×4 at 0.0000 0.0000 0.0000; neighbours 8 Mg at 3.10 Å, 6 Ce at 4.13 Å
Sn ×4 at 0.0000 0.0000 0.5000; neighbours 6 Ce at 3.14 Å
Volume 767.6 Å³ per formula unit, formation energy -455 kJ/mol

SrMg14Ce
Space group Pmm2 (No. 25), 16 atoms in the conventional cell
Cell: a = 7.128 Å, b = 7.186 Å, c = 7.833 Å
Sr ×1 at 0.0000 0.5000 0.5020; neighbours 14 Mg at 3.36–3.95 Å
Ce ×1 at 0.5000 0.0000 0.4978; neighbours 14 Mg at 3.31–3.96 Å
Mg ×1 at 0.5000 0.0000 0.0031; neighbours 8 Mg at 3.07 Å, 2 Ce at 3.87–3.96 Å
Mg ×1 at 0.0000 0.5000 0.9976; neighbours 8 Mg at 3.12 Å, 2 Sr at 3.88–3.95 Å
Mg ×1 at 0.0000 0.0000 0.4749; neighbours 9 Mg at 3.23–3.41 Å, 2 Ce at 3.57 Å, 2 Sr at 3.60 Å
Mg ×1 at 0.0000 0.0000 0.0619; neighbours 9 Mg at 3.07–3.23 Å
Mg ×1 at 0.5000 0.5000 0.5250; neighbours 9 Mg at 3.24–3.41 Å, 2 Sr at 3.57 Å, 2 Ce at 3.60 Å
Mg ×1 at 0.5000 0.5000 0.9380; neighbours 9 Mg at 3.08–3.24 Å
Mg ×4 at 0.7217 0.2742 0.2252; neighbours 8 Mg at 3.07–3.41 Å, 1 Ce at 3.31 Å, 1 Sr at 3.36 Å
Mg ×4 at 0.7718 0.2189 0.7747; neighbours 8 Mg at 3.07–3.41 Å, 1 Ce at 3.31 Å, 1 Sr at 3.36 Å
Volume 401.2 Å³ per formula unit, formation energy -31 kJ/mol

SrMg6Ce
Space group Amm2 (No. 38), 16 atoms in the conventional cell
Cell: a = 5.281 Å, b = 6.967 Å, c = 12.111 Å
Sr ×2 at 0.0000 0.5000 0.3322; neighbours 12 Mg at 3.43–3.50 Å, 6 Ce at 4.80–4.84 Å
Ce ×2 at 0.5000 0.0000 0.1675; neighbours 12 Mg at 3.35–3.50 Å, 6 Sr at 4.80–4.84 Å
Mg ×2 at 0.5000 0.5000 0.1517; neighbours 6 Mg at 3.19–3.26 Å, 2 Sr at 3.43 Å, 2 Ce at 3.49 Å
Mg ×4 at 0.5000 0.7703 0.4243; neighbours 6 Mg at 3.19–3.26 Å, 2 Sr at 3.43 Å, 2 Ce at 3.50 Å
Mg ×2 at 0.0000 0.0000 0.3383; neighbours 6 Mg at 3.26–3.39 Å, 2 Ce at 3.35 Å, 2 Sr at 3.48 Å
Mg ×4 at 0.0000 0.2447 0.5806; neighbours 6 Mg at 3.25–3.41 Å, 2 Ce at 3.35 Å, 2 Sr at 3.49 Å
Volume 222.8 Å³ per formula unit, formation energy -35 kJ/mol

SrMg6Ce
Space group P4/mmm (No. 123), 8 atoms in the conventional cell
Cell: a = 6.905 Å, c = 4.761 Å
Sr ×1 at 0.5000 0.5000 0.5000; neighbours 12 Mg at 3.45–3.48 Å, 2 Sr at 4.76 Å, 4 Ce at 4.88 Å
Ce ×1 at 0.0000 0.0000 0.5000; neighbours 12 Mg at 3.34–3.45 Å, 2 Ce at 4.76 Å, 4 Sr at 4.88 Å
Mg ×2 at 0.5000 0.0000 0.5000; neighbours 8 Mg at 3.41 Å, 2 Sr at 3.45 Å, 2 Ce at 3.45 Å
Mg ×4 at 0.2401 0.2401 0.0000; neighbours 6 Mg at 3.32–3.41 Å, 2 Ce at 3.34 Å, 2 Sr at 3.48 Å
Volume 227.0 Å³ per formula unit, formation energy -7 kJ/mol
Same arrangement of atoms: SrMg6Y, RbMg6Y